## Relaxed crystal structures (calculated, ±0.05 eV per atom)

TbMnB4
Space group Pbam (No. 55), 24 atoms in the conventional cell
Cell: a = 5.907 Å, b = 11.423 Å, c = 3.412 Å
Tb ×4 at 0.6254 0.8494 0.0000; neighbours 14 B at 2.59–2.72 Å, 4 Mn at 3.03–3.06 Å, 5 Tb at 3.41–3.75 Å
Mn ×4 at 0.6273 0.5838 0.0000; neighbours 10 B at 2.24–2.28 Å, 3 Mn at 2.44–3.41 Å, 4 Tb at 3.03–3.06 Å
B ×4 at 0.7810 0.6838 0.5000; neighbours 3 B at 1.80–1.83 Å, 2 Mn at 2.24 Å, 4 Tb at 2.68–2.71 Å
B ×4 at 0.8617 0.5322 0.5000; neighbours 3 B at 1.72–1.80 Å, 2 Mn at 2.27 Å, 4 Tb at 2.68–2.70 Å
B ×4 at 0.8875 0.9537 0.5000; neighbours 3 B at 1.70–1.73 Å, 4 Mn at 2.26 Å, 2 Tb at 2.59 Å
B ×4 at 0.9749 0.8092 0.5000; neighbours 3 B at 1.73–1.83 Å, 2 Mn at 2.28 Å, 4 Tb at 2.64–2.72 Å
Volume 57.6 Å³ per formula unit, formation energy -4.03 eV per formula unit

ZnLaCrTiO6
Space group Pc (No. 7), 20 atoms in the conventional cell
Cell: a = 5.319 Å, b = 5.528 Å, c = 9.283 Å, β = 124.81 °
La ×2 at 0.2397 0.7883 0.2505; neighbours 12 O at 2.37–3.25 Å
Ti ×2 at 0.5014 0.7206 0.0002; neighbours 6 O at 1.82–2.15 Å
Zn ×2 at 0.7349 0.1660 0.2496; neighbours 4 O at 1.98–2.28 Å
Cr ×2 at 0.0019 0.7451 0.5022; neighbours 6 O at 1.95–2.03 Å
O ×2 at 0.6804 0.2435 0.7474; neighbours 1 Ti at 1.93 Å, 1 Cr at 1.98 Å, 1 Zn at 2.28 Å, 2 La at 2.37–2.96 Å
O ×2 at 0.8240 0.5368 0.0378; neighbours 1 Ti at 1.85 Å, 1 Cr at 1.95 Å, 2 La at 2.39–3.25 Å
O ×2 at 0.2490 0.5312 0.4613; neighbours 1 Ti at 1.82 Å, 1 Cr at 1.96 Å, 2 La at 2.40–3.24 Å
O ×2 at 0.7497 0.0515 0.0503; neighbours 1 Cr at 1.99 Å, 1 Zn at 2.00 Å, 1 Ti at 2.15 Å, 2 La at 2.61–2.70 Å
O ×2 at 0.1492 0.0502 0.4496; neighbours 1 Zn at 2.01 Å, 1 Cr at 2.03 Å, 1 Ti at 2.08 Å, 2 La at 2.60–2.70 Å
O ×2 at 0.3697 0.7707 0.7511; neighbours 1 Zn at 1.98 Å, 1 Cr at 2.01 Å, 1 Ti at 2.02 Å, 2 La at 2.53–3.17 Å
Volume 112.0 Å³ per formula unit, formation energy -28.75 eV per formula unit

---

## Relaxed crystal structures (±0.07 eV/atom)

DyAu
Space group Cmcm (No. 63), 8 atoms in the conventional cell
Cell: a = 3.688 Å, b = 10.898 Å, c = 4.588 Å
Dy ×4 at 0.5000 0.6406 0.2500; neighbours 7 Au at 2.99–3.08 Å, 10 Dy at 3.69–4.59 Å
Au ×4 at 0.5000 0.9146 0.2500; neighbours 2 Au at 2.95 Å, 7 Dy at 2.99–3.08 Å
Volume 46.1 Å³ per formula unit, formation energy -0.853 eV/atom

UH10CP2O11
Space group Pnma (No. 62), 100 atoms in the conventional cell
Cell: a = 7.400 Å, b = 9.675 Å, c = 14.544 Å
U ×4 at 0.3427 0.2500 0.9365; neighbours 7 O at 1.78–2.47 Å
P ×8 at 0.5463 0.0939 0.1342; neighbours 3 O at 1.51–1.56 Å, 1 C at 1.79 Å
H ×4 at 0.7550 0.2500 0.0674; neighbours 1 C at 1.09 Å
H ×4 at 0.7713 0.2500 0.1887; neighbours 1 C at 1.09 Å
H ×8 at 0.2904 0.1702 0.7315; neighbours 1 O at 0.97 Å
H ×8 at 0.5159 0.0369 0.2804; neighbours 1 O at 1.00 Å
H ×8 at 0.7092 0.9996 0.3926; neighbours 1 O at 0.98 Å
H ×8 at 0.5460 0.8960 0.3997; neighbours 1 O at 0.97 Å
C ×4 at 0.6767 0.2500 0.1311; neighbours 2 H at 1.09 Å, 2 P at 1.79 Å
O ×4 at 0.5797 0.2500 0.9174; neighbours 1 U at 1.78 Å
O ×4 at 0.1022 0.2500 0.9577; neighbours 1 U at 1.81 Å
O ×8 at 0.3261 0.0261 0.8799; neighbours 1 P at 1.51 Å, 1 U at 2.32 Å
O ×8 at 0.3938 0.1049 0.0647; neighbours 1 P at 1.52 Å, 1 U at 2.37 Å
O ×4 at 0.2693 0.2500 0.7709; neighbours 2 H at 0.97 Å, 1 U at 2.47 Å
O ×8 at 0.4507 0.0853 0.2297; neighbours 1 H at 1.00 Å, 1 P at 1.56 Å
O ×8 at 0.6181 0.9496 0.3573; neighbours 2 H at 0.97 Å
Volume 260.3 Å³ per formula unit, formation energy -1.666 eV/atom

Na2NiMnO4
Space group C2/m (No. 12), 16 atoms in the conventional cell
Cell: a = 5.444 Å, b = 2.846 Å, c = 10.561 Å, β = 97.05 °
Na ×4 at 0.7440 0.0000 0.7443; neighbours 6 O at 2.31–2.38 Å
Mn ×2 at 0.5000 0.0000 0.0000; neighbours 6 O at 1.93–2.29 Å
Ni ×2 at 0.0000 0.0000 0.5000; neighbours 6 O at 1.91–2.21 Å
O ×4 at 0.8839 0.5000 0.5969; neighbours 3 Ni at 1.91–2.21 Å, 3 Na at 2.31–2.35 Å
O ×4 at 0.8940 0.0000 0.1040; neighbours 3 Mn at 1.93–2.29 Å, 3 Na at 2.33–2.38 Å
Volume 81.2 Å³ per formula unit, formation energy -1.735 eV/atom